# Crystal structures (computed, ±1.2 kcal/mol per atom)

MgFe4O4F4
Space group P1 (No. 1), 13 atoms in the conventional cell
Cell: a = 5.208 Å, b = 5.210 Å, c = 5.919 Å, α = 89.39 °, β = 88.84 °, γ = 78.55 °
Mg ×1 at 0.4362 0.0597 0.4837
Fe ×1 at 0.9989 0.9211 0.0029
Fe ×1 at 0.9306 0.9911 0.5080
Fe ×1 at 0.5754 0.5554 0.7671
Fe ×1 at 0.5782 0.5600 0.2349
O ×1 at 0.7602 0.8291 0.7378
O ×1 at 0.7534 0.8542 0.2765
O ×1 at 0.6583 0.3184 0.5122
O ×1 at 0.3221 0.6563 0.9921
F ×1 at 0.7657 0.3023 0.9896
F ×1 at 0.2994 0.7276 0.5062
F ×1 at 0.1661 0.1411 0.7166
F ×1 at 0.1584 0.1392 0.2725
Volume 157.4 Å³ per formula unit, formation energy -635 kcal/mol

---

Cu2SnSe3
Space group Fdd2 (No. 43), 96 atoms in the conventional cell
Cell: a = 8.032 Å, b = 24.103 Å, c = 11.348 Å
Cu ×16 at 0.7374 0.4181 0.9132
Cu ×8 at 0.7500 0.2500 0.4240
Cu ×8 at 0.7500 0.2500 0.9148
Sn ×16 at 0.7344 0.5801 0.9167
Se ×16 at 0.2603 0.1701 0.7892
Se ×16 at 0.7464 0.5032 0.2847
Se ×16 at 0.7623 0.3339 0.8018
Volume 137.3 Å³ per formula unit, formation energy -55 kcal/mol

---

Fe2H3Te4ClO12
Space group P1 (No. 1), 22 atoms in the conventional cell
Cell: a = 5.089 Å, b = 6.625 Å, c = 8.961 Å, α = 73.52 °, β = 77.61 °, γ = 76.66 °
Fe ×1 at 0.7311 0.1390 0.4435
Fe ×1 at 0.2829 0.8509 0.5543
Te ×1 at 0.8900 0.6538 0.3096
Te ×1 at 0.1187 0.3377 0.6857
Te ×1 at 0.6500 0.8444 0.8318
Te ×1 at 0.3362 0.1733 0.1686
H ×1 at 0.5622 0.5346 0.2125
H ×1 at 0.4389 0.4624 0.7894
H ×1 at 0.9685 0.5308 0.9804
Cl ×1 at 0.9990 0.9973 0.9955
O ×1 at 0.8162 0.4033 0.4627
O ×1 at 0.1993 0.5885 0.5378
O ×1 at 0.6457 0.8583 0.4185
O ×1 at 0.3654 0.1312 0.5874
O ×1 at 0.5975 0.6817 0.1960
O ×1 at 0.3987 0.3167 0.8070
O ×1 at 0.4565 0.7146 0.7408
O ×1 at 0.5519 0.2810 0.2633
O ×1 at 0.8869 0.9589 0.6482
O ×1 at 0.1209 0.0342 0.3562
O ×1 at 0.8894 0.5771 0.8785
O ×1 at 0.0941 0.4300 0.1323
Volume 278.3 Å³ per formula unit, formation energy -641 kcal/mol

---

ErWBrO4
Space group P-1 (No. 2), 28 atoms in the conventional cell
Cell: a = 6.873 Å, b = 7.188 Å, c = 10.769 Å, α = 103.51 °, β = 107.81 °, γ = 94.37 °
Er ×2 at 0.6580 0.1094 0.7304
Er ×2 at 0.3786 0.6614 0.7679
W ×2 at 0.7287 0.8149 0.1329
W ×2 at 0.7684 0.5892 0.6254
Br ×2 at 0.2622 0.0076 0.5208
Br ×2 at 0.1882 0.7181 0.9815
O ×2 at 0.6601 0.7315 0.9558
O ×2 at 0.9988 0.8828 0.2061
O ×2 at 0.6376 0.6350 0.1996
O ×2 at 0.4053 0.9879 0.8183
O ×2 at 0.0365 0.6555 0.6668
O ×2 at 0.7275 0.4009 0.6989
O ×2 at 0.6614 0.5039 0.4461
O ×2 at 0.6544 0.7859 0.7029
Volume 121.6 Å³ per formula unit, formation energy -434 kcal/mol

---

RbTaV2O8
Space group Pnma (No. 62), 48 atoms in the conventional cell
Cell: a = 14.634 Å, b = 5.592 Å, c = 8.942 Å
Rb ×4 at 0.6197 0.7500 0.4461
Ta ×4 at 0.6612 0.7500 0.9979
V ×4 at 0.8411 0.7500 0.2479
V ×4 at 0.4366 0.7500 0.8152
O ×8 at 0.8070 0.4981 0.3488
O ×8 at 0.3708 0.4952 0.8547
O ×4 at 0.7883 0.7500 0.0701
O ×4 at 0.5349 0.7500 0.9222
O ×4 at 0.9500 0.7500 0.2251
O ×4 at 0.4608 0.7500 0.6385
Volume 182.9 Å³ per formula unit, formation energy -724 kcal/mol

---

MgW2S4
Space group F-43m (No. 216), 56 atoms in the conventional cell
Cell: a = 10.117 Å
Mg ×4 at 0.0000 0.0000 0.5000
Mg ×4 at 0.2500 0.2500 0.7500
W ×16 at 0.1446 0.1446 0.1446
S ×16 at 0.8729 0.8729 0.3729
S ×16 at 0.8895 0.1105 0.1105
Volume 129.4 Å³ per formula unit, formation energy -125 kcal/mol
Same arrangement of atoms: MgMo2S4

---

HgNO3
Space group P2_1 (No. 4), 60 atoms in the conventional cell
Cell: a = 9.369 Å, b = 9.372 Å, c = 10.158 Å, β = 92.85 °
Hg ×2 at 0.0984 0.0562 0.5976
Hg ×2 at 0.6175 0.9923 0.8862
Hg ×2 at 0.4822 0.3057 0.6379
Hg ×2 at 0.8508 0.9920 0.0356
Hg ×2 at 0.5976 0.8792 0.1360
Hg ×2 at 0.7899 0.5382 0.6229
N ×2 at 0.1991 0.5915 0.3466
N ×2 at 0.6861 0.4387 0.1589
N ×2 at 0.8965 0.3018 0.9297
N ×2 at 0.5549 0.1930 0.3911
N ×2 at 0.3414 0.1489 0.1468
N ×2 at 0.1258 0.3820 0.6645
O ×2 at 0.1058 0.5153 0.2861
O ×2 at 0.5956 0.5192 0.2158
O ×2 at 0.9688 0.2254 0.0091
O ×2 at 0.4855 0.1016 0.4514
O ×2 at 0.3017 0.2525 0.2127
O ×2 at 0.1163 0.2721 0.7376
O ×2 at 0.1663 0.6782 0.4300
O ×2 at 0.6444 0.3595 0.0688
O ×2 at 0.7962 0.2557 0.8613
O ×2 at 0.5695 0.3175 0.4444
O ×2 at 0.3268 0.0237 0.1930
O ×2 at 0.1191 0.5033 0.7166
O ×2 at 0.9279 0.4343 0.9196
O ×2 at 0.3931 0.6709 0.7144
O ×2 at 0.3291 0.5765 0.3197
O ×2 at 0.8136 0.4446 0.1974
O ×2 at 0.3951 0.1615 0.0391
O ×2 at 0.1439 0.3690 0.5457
Volume 74.2 Å³ per formula unit, formation energy -30 kcal/mol

---

La2Se2O
Space group Pnma (No. 62), 20 atoms in the conventional cell
Cell: a = 16.427 Å, b = 4.146 Å, c = 7.325 Å
La ×4 at 0.0378 0.7500 0.7008
La ×4 at 0.1672 0.7500 0.2579
Se ×4 at 0.1033 0.2500 0.0077
Se ×4 at 0.1746 0.2500 0.5481
O ×4 at 0.0324 0.7500 0.3700
Volume 124.7 Å³ per formula unit, formation energy -328 kcal/mol